## Relaxed crystal structure (computed, machine-learned potential, ±0.7 kcal/mol per atom)

Li3BiP2O8
Space group P1 (No. 1), 56 atoms in the conventional cell
Cell: a = 8.538 Å, b = 8.647 Å, c = 9.606 Å, α = 83.78 °, β = 68.49 °, γ = 88.19 °
Li ×1 at 0.6226 0.2401 0.9299; neighbours 4 O at 1.90–2.08 Å
Li ×1 at 0.8773 0.7222 0.5831; neighbours 4 O at 1.83–2.29 Å
Li ×1 at 0.9861 0.5998 0.1145; neighbours 4 O at 1.92–1.99 Å
Li ×1 at 0.2346 0.2440 0.6747; neighbours 5 O at 2.04–2.29 Å
Li ×1 at 0.9622 0.2310 0.1943; neighbours 4 O at 1.89–2.02 Å
Li ×1 at 0.7209 0.7512 0.2360; neighbours 4 O at 1.93–2.10 Å
Li ×1 at 0.0297 0.7611 0.8054; neighbours 4 O at 1.85–2.05 Å
Li ×1 at 0.0238 0.4054 0.8975; neighbours 4 O at 1.89–1.97 Å
Li ×1 at 0.9425 0.9997 0.0189; neighbours 4 O at 1.98–2.39 Å
Li ×1 at 0.1143 0.2755 0.4142; neighbours 4 O at 1.88–2.14 Å
Li ×1 at 0.3955 0.7714 0.0689; neighbours 4 O at 1.93–2.03 Å
Li ×1 at 0.3358 0.0912 0.0465; neighbours 4 O at 1.87–2.06 Å
Bi ×1 at 0.6985 0.1070 0.5378; neighbours 6 O at 2.17–2.70 Å
Bi ×1 at 0.5130 0.5769 0.7351; neighbours 8 O at 2.15–2.92 Å
Bi ×1 at 0.4862 0.4324 0.2786; neighbours 8 O at 2.17–2.79 Å
Bi ×1 at 0.2758 0.8795 0.4621; neighbours 6 O at 2.23–2.65 Å
P ×1 at 0.9391 0.1031 0.7417; neighbours 4 O at 1.51–1.60 Å
P ×1 at 0.7213 0.5834 0.9749; neighbours 4 O at 1.52–1.56 Å
P ×1 at 0.7734 0.4445 0.4288; neighbours 4 O at 1.51–1.57 Å
P ×1 at 0.3860 0.9243 0.7659; neighbours 4 O at 1.50–1.58 Å
P ×1 at 0.5963 0.0710 0.2201; neighbours 4 O at 1.50–1.57 Å
P ×1 at 0.2203 0.5489 0.5845; neighbours 4 O at 1.51–1.58 Å
P ×1 at 0.2810 0.4149 0.0421; neighbours 4 O at 1.52–1.56 Å
P ×1 at 0.0497 0.8951 0.2633; neighbours 4 O at 1.53–1.59 Å
O ×1 at 0.9896 0.2162 0.8301; neighbours 1 P at 1.53 Å, 3 Li at 1.89–2.39 Å
O ×1 at 0.9054 0.6025 0.9523; neighbours 1 P at 1.52 Å, 3 Li at 1.89–1.97 Å
O ×1 at 0.7662 0.1607 0.7244; neighbours 1 P at 1.60 Å, 1 Li at 2.08 Å, 1 Bi at 2.17 Å
O ×1 at 0.7096 0.6154 0.8180; neighbours 1 P at 1.54 Å, 1 Bi at 2.15 Å, 1 Li at 2.29 Å
O ×1 at 0.9033 0.3117 0.3969; neighbours 1 P at 1.55 Å, 2 Li at 1.88–2.02 Å, 1 Bi at 2.44 Å
O ×1 at 0.3473 0.9274 0.9305; neighbours 1 P at 1.50 Å, 2 Li at 1.87–1.93 Å
O ×1 at 0.1067 0.0615 0.1948; neighbours 1 P at 1.53 Å, 2 Li at 1.89–1.96 Å
O ×1 at 0.3421 0.5856 0.9817; neighbours 1 P at 1.56 Å, 1 Li at 2.03 Å, 1 Bi at 2.29 Å
O ×1 at 0.3987 0.3098 0.9319; neighbours 1 P at 1.53 Å, 2 Li at 1.98–2.06 Å, 1 Bi at 2.78 Å
O ×1 at 0.9289 0.8938 0.4279; neighbours 1 P at 1.54 Å, 1 Li at 1.92 Å, 1 Bi at 2.66 Å
O ×1 at 0.4194 0.0900 0.6790; neighbours 1 P at 1.56 Å, 1 Li at 2.04 Å, 1 Bi at 2.27 Å
O ×1 at 0.7876 0.5550 0.5352; neighbours 1 P at 1.51 Å, 1 Li at 1.83 Å, 1 Bi at 2.44 Å
O ×1 at 0.6026 0.3530 0.5117; neighbours 1 P at 1.57 Å, 3 Bi at 2.28–2.92 Å
O ×1 at 0.5548 0.8347 0.6898; neighbours 1 P at 1.58 Å, 2 Bi at 2.24–2.70 Å
O ×1 at 0.7733 0.5303 0.2820; neighbours 1 P at 1.52 Å, 2 Li at 1.99 Å, 1 Bi at 2.63 Å
O ×1 at 0.2521 0.8421 0.7302; neighbours 1 P at 1.52 Å, 1 Li at 1.89 Å, 1 Bi at 2.49 Å
O ×1 at 0.7802 0.1117 0.1800; neighbours 1 P at 1.52 Å, 2 Li at 1.95–1.98 Å
O ×1 at 0.2263 0.4775 0.7335; neighbours 1 P at 1.51 Å, 2 Li at 1.93–2.15 Å, 1 Bi at 2.63 Å
O ×1 at 0.4831 0.1823 0.3352; neighbours 1 P at 1.57 Å, 1 Bi at 2.17 Å
O ×1 at 0.3856 0.6466 0.4919; neighbours 1 P at 1.58 Å, 3 Bi at 2.23–2.92 Å
O ×1 at 0.2149 0.4167 0.4939; neighbours 1 P at 1.52 Å, 2 Li at 1.89–2.22 Å, 1 Bi at 2.47 Å
O ×1 at 0.5572 0.9092 0.3161; neighbours 1 P at 1.56 Å, 1 Li at 1.93 Å, 1 Bi at 2.30 Å
O ×1 at 0.0747 0.1072 0.5834; neighbours 1 P at 1.53 Å, 2 Li at 2.00–2.29 Å, 1 Bi at 2.65 Å
O ×1 at 0.6064 0.6858 0.0906; neighbours 1 P at 1.53 Å, 2 Li at 2.00–2.10 Å, 1 Bi at 2.65 Å
O ×1 at 0.6622 0.4120 0.0367; neighbours 1 P at 1.56 Å, 1 Li at 2.00 Å, 1 Bi at 2.28 Å
O ×1 at 0.9089 0.9443 0.8307; neighbours 1 P at 1.51 Å, 2 Li at 1.85–2.04 Å
O ×1 at 0.5427 0.0753 0.0870; neighbours 1 P at 1.50 Å, 2 Li at 1.90–1.94 Å
O ×1 at 0.0826 0.6728 0.6032; neighbours 1 P at 1.54 Å, 2 Li at 1.86–2.05 Å, 1 Bi at 2.40 Å
O ×1 at 0.2868 0.3774 0.2017; neighbours 1 P at 1.55 Å, 1 Li at 2.14 Å, 1 Bi at 2.17 Å
O ×1 at 0.2131 0.8047 0.2673; neighbours 1 P at 1.59 Å, 1 Li at 2.01 Å, 1 Bi at 2.29 Å
O ×1 at 0.0973 0.3981 0.0622; neighbours 1 P at 1.52 Å, 3 Li at 1.90–1.98 Å
O ×1 at 0.9724 0.8160 0.1673; neighbours 1 P at 1.54 Å, 3 Li at 1.98–2.09 Å
Volume 164.0 Å³ per formula unit, formation energy -768 kcal/mol